## Crystal structures (calculated, ±0.9 kcal/mol per atom)

### Ag4P2TeO14
Space group P2_1/c (No. 14), 42 atoms in the conventional cell
Cell: a = 5.520 Å, b = 17.695 Å, c = 6.542 Å, β = 124.40 °
Ag ×4 at 0.0761 0.3198 0.4155; neighbours 4 O at 1.94–2.01 Å
Ag ×4 at 0.2561 0.0640 0.6138; neighbours 5 O at 2.00–2.63 Å
Te ×2 at 0.0000 0.5000 0.5000; neighbours 6 O at 1.89–2.02 Å
P ×4 at 0.7497 0.1651 0.3970; neighbours 4 O at 1.50–1.56 Å
O ×4 at 0.2598 0.4465 0.8103; neighbours 1 Te at 1.94 Å, 1 Ag at 2.01 Å
O ×4 at 0.8279 0.5748 0.6168; neighbours 2 Ag at 1.98–2.07 Å, 1 Te at 2.02 Å
O ×4 at 0.6832 0.4342 0.4034; neighbours 1 Te at 1.89 Å, 1 Ag at 2.03 Å
O ×4 at 0.0269 0.2889 0.9717; neighbours 1 P at 1.55 Å, 1 Ag at 2.01 Å
O ×4 at 0.4911 0.1970 0.1614; neighbours 1 P at 1.50 Å, 1 Ag at 1.94 Å
O ×4 at 0.6905 0.1723 0.6021; neighbours 1 P at 1.56 Å, 1 Ag at 1.96 Å
O ×4 at 0.8261 0.0822 0.3763; neighbours 1 P at 1.55 Å, 2 Ag at 2.00–2.63 Å
Volume 263.6 Å³ per formula unit, formation energy -409 kcal/mol

---

### Ag5PTeO4
Space group P4/nmm (No. 129), 22 atoms in the conventional cell, origin choice 2
Cell: a = 6.939 Å, c = 7.317 Å
Ag ×8 at 0.0245 0.4755 0.2010; neighbours 2 O at 2.33 Å, 2 Te at 2.67–3.05 Å
Ag ×2 at 0.2500 0.2500 0.4652; neighbours 4 O at 2.47 Å, 1 Te at 3.44 Å
Te ×2 at 0.2500 0.2500 0.9957; neighbours 9 Ag at 2.67–3.44 Å
P ×2 at 0.7500 0.2500 0.5000; neighbours 4 O at 1.55 Å
O ×8 at 0.7500 0.0664 0.3803; neighbours 1 P at 1.55 Å, 3 Ag at 2.33–2.47 Å
Volume 176.1 Å³ per formula unit, formation energy -259 kcal/mol

---

### AgThPO
Space group P4/nmm (No. 129), 8 atoms in the conventional cell, origin choice 2
Cell: a = 3.949 Å, c = 8.742 Å
Th ×2 at 0.2500 0.2500 0.8452; neighbours 4 O at 2.39 Å, 4 P at 3.06 Å, 4 Ag at 3.61 Å
Ag ×2 at 0.2500 0.7500 0.5000; neighbours 4 P at 2.65 Å, 4 Ag at 2.79 Å, 4 Th at 3.61 Å
P ×2 at 0.2500 0.2500 0.2973; neighbours 4 Ag at 2.65 Å, 4 Th at 3.06 Å
O ×2 at 0.2500 0.7500 0.0000; neighbours 4 Th at 2.39 Å
Volume 68.2 Å³ per formula unit, formation energy -190 kcal/mol

---

### AgTiPO5
Space group Pna2_1 (No. 33), 64 atoms in the conventional cell
Cell: a = 12.473 Å, b = 6.259 Å, c = 10.494 Å
Ti ×4 at 0.7802 0.2973 0.2333; neighbours 6 O at 1.78–2.07 Å
Ti ×4 at 0.6275 0.5330 0.0031; neighbours 6 O at 1.71–2.25 Å
Ag ×4 at 0.6079 0.2456 0.5996; neighbours 4 O at 2.33–2.53 Å
Ag ×4 at 0.6512 0.8142 0.2934; neighbours 5 O at 2.49–2.62 Å
P ×4 at 0.5261 0.3438 0.2758; neighbours 4 O at 1.53 Å
P ×4 at 0.6834 0.0383 0.0049; neighbours 4 O at 1.52–1.54 Å
O ×4 at 0.6289 0.2107 0.2696; neighbours 1 P at 1.53 Å, 1 Ti at 2.00 Å, 1 Ag at 2.51 Å
O ×4 at 0.6068 0.2277 0.0024; neighbours 1 P at 1.52 Å, 1 Ti at 1.93 Å
O ×4 at 0.7761 0.0737 0.1001; neighbours 1 P at 1.54 Å, 1 Ti at 1.98 Å, 1 Ag at 2.51 Å
O ×4 at 0.7666 0.5084 0.3728; neighbours 1 P at 1.53 Å, 1 Ti at 1.98 Å, 1 Ag at 2.53 Å
O ×4 at 0.0115 0.0803 0.4145; neighbours 1 P at 1.54 Å, 1 Ti at 1.99 Å, 1 Ag at 2.53 Å
O ×4 at 0.9334 0.3048 0.2356; neighbours 1 P at 1.54 Å, 1 Ti at 1.91 Å
O ×4 at 0.7982 0.0546 0.3663; neighbours 2 Ti at 1.71–2.07 Å, 1 Ag at 2.49 Å
O ×4 at 0.5339 0.5374 0.1865; neighbours 1 P at 1.53 Å, 1 Ti at 2.25 Å, 2 Ag at 2.41–2.53 Å
O ×4 at 0.7518 0.5020 0.1209; neighbours 2 Ti at 1.78–1.99 Å, 1 Ag at 2.33 Å
O ×4 at 0.8789 0.3410 0.5473; neighbours 1 P at 1.53 Å, 1 Ti at 1.98 Å, 1 Ag at 2.62 Å
Volume 102.4 Å³ per formula unit, formation energy -447 kcal/mol


## Polymorphs of Ag3PO4 (±7 meV/atom)

A) P-43n, 107.1 Å³ per formula unit, relative energy 0 meV/atom; a = 5.983 Å
   Ag (0.000, 0.500, 0.250): 4 O at 2.36 Å
   P (0.500, 0.500, 0.500): 4 O at 1.55 Å
   O (0.851, 0.851, 0.851): 1 P at 1.55 Å, 3 Ag at 2.36 Å

B) R3c, 108.8 Å³ per formula unit, relative energy 2 meV/atom; a = 8.452 Å, c = 10.548 Å
   Ag (0.649, 0.071, 0.963): 4 O at 2.25–2.46 Å
   P (0.667, 0.333, 0.706): 4 O at 1.54 Å
   O (0.967, 0.154, 0.920): 1 P at 1.54 Å, 3 Ag at 2.25–2.46 Å
   O (0.667, 0.333, 0.560): 1 P at 1.55 Å, 3 Ag at 2.38 Å

C) R3c, 107.1 Å³ per formula unit, relative energy 0 meV/atom; a = 8.469 Å, c = 10.346 Å
   Ag (0.422, 0.342, 0.575): 4 O at 2.32–2.40 Å
   P (0.000, 0.000, 0.496): 4 O at 1.54 Å
   O (0.000, 0.000, 0.146): 1 P at 1.55 Å, 3 Ag at 2.33 Å
   O (0.238, 0.468, 0.614): 1 P at 1.54 Å, 3 Ag at 2.32–2.40 Å


## Polymorphs of RbAgO2 (±3 kJ/mol)

a) Pmmm, 67.4 Å³ per formula unit, relative energy 3.2 kJ/mol; a = 3.025 Å, b = 3.726 Å, c = 5.981 Å
   Rb (0.000, 0.500, 0.000): 8 O at 2.92 Å
   Ag (0.000, 0.000, 0.500): 4 O at 2.01 Å
   O (0.500, 0.000, 0.721): 2 Ag at 2.01 Å, 4 Rb at 2.92 Å

b) C2/c, 85.4 Å³ per formula unit, relative energy 6.8 kJ/mol; a = 6.911 Å, b = 9.000 Å, c = 5.779 Å, β = 108.2 °
   Rb (0.500, 0.854, 0.250): 6 O at 2.82–3.07 Å
   Ag (0.500, 0.500, 0.500): 4 O at 2.00 Å
   O (0.800, 0.046, 0.175): 2 Ag at 2.00 Å, 3 Rb at 2.82–3.07 Å

c) Cmcm, 81.6 Å³ per formula unit, relative energy 0.0 kJ/mol; a = 4.440 Å, b = 12.443 Å, c = 5.906 Å
   Rb (0.000, 0.295, 0.750): 6 O at 2.78–2.91 Å
   Ag (0.000, 0.003, 0.750): 4 O at 1.99 Å
   O (0.000, 0.108, 0.494): 2 Ag at 1.99 Å, 3 Rb at 2.78–2.91 Å


## Polymorphs of Rb4Ag2MgV2S8 (±11 kJ/mol)

a) P1, 447.9 Å³ per formula unit, energy above the lowest 3.6 kJ/mol; a = 5.997 Å, b = 7.173 Å, c = 11.660 Å, α = 84.5 °, β = 75.8 °, γ = 67.1 °
   Rb: 8 S at 3.23–4.11 Å
   Mg: 4 S at 2.42–2.47 Å
   V: 4 S at 2.16–2.31 Å
   Ag: 4 S at 2.47–2.72 Å
   S: 1 V at 2.16–2.31 Å, 1 Ag at 2.47–2.72 Å, 4 Rb at 3.23–4.11 Å, 0 to 1 Mg at 2.42–2.47 Å

b) P-1, 458.8 Å³ per formula unit, energy above the lowest 0.0 kJ/mol; a = 5.789 Å, b = 7.160 Å, c = 12.252 Å, α = 78.0 °, β = 89.1 °, γ = 67.8 °
   Rb: 7 to 8 S at 3.20–4.25 Å
   Mg: 4 S at 2.42–2.57 Å
   V: 4 S at 2.15–2.31 Å
   Ag: 4 S at 2.53–2.60 Å
   S: 1 V at 2.15–2.31 Å, 0 to 1 Mg at 2.42–2.57 Å, 1 Ag at 2.53–2.60 Å, 3 to 4 Rb at 3.20–4.25 Å

c) P1, 468.7 Å³ per formula unit, energy above the lowest 74.0 kJ/mol; a = 5.787 Å, b = 6.964 Å, c = 12.967 Å, α = 85.9 °, β = 80.0 °, γ = 65.6 °
   Rb: 5 to 8 S at 3.17–3.98 Å
   Mg: 4 S at 2.50–2.52 Å
   V: 4 S at 2.17–2.32 Å
   Ag: 4 S at 2.49–2.63 Å
   S: 1 V at 2.17–2.32 Å, 0 to 1 Mg at 2.50–2.52 Å, 1 Ag at 2.49–2.63 Å, 2 to 4 Rb at 3.17–3.98 Å


## Crystal structure (±3 kJ/mol per atom)

### Rb2AgAlCl6
Space group Fm-3m (No. 225), 40 atoms in the conventional cell
Cell: a = 10.000 Å
Rb ×8 at 0.7500 0.7500 0.7500; neighbours 12 Cl at 3.54 Å
Al ×4 at 0.5000 0.5000 0.0000; neighbours 6 Cl at 2.32 Å
Ag ×4 at 0.5000 0.5000 0.5000; neighbours 6 Cl at 2.68 Å
Cl ×24 at 0.7315 0.0000 0.5000; neighbours 1 Al at 2.32 Å, 1 Ag at 2.68 Å, 4 Rb at 3.54 Å
Volume 250.0 Å³ per formula unit, formation energy −1756 kJ/mol


## Crystal structure (±0.7 kcal/mol per atom)

Rb2AgMoF6
Space group Fm-3m (No. 225), 40 atoms in the conventional cell
Cell: a = 8.819 Å
Rb ×8 at 0.2500 0.2500 0.7500; neighbours 12 F at 3.12 Å
Ag ×4 at 0.0000 0.5000 0.0000; neighbours 6 F at 2.37 Å
Mo ×4 at 0.5000 0.0000 0.5000; neighbours 6 F at 2.04 Å
F ×24 at 0.2309 0.0000 0.0000; neighbours 1 Mo at 2.04 Å, 1 Ag at 2.37 Å, 4 Rb at 3.12 Å
Volume 171.5 Å³ per formula unit, formation energy -567 kcal/mol


## Polymorphs of RbAgO (±7 meV/atom)

1) P4/mmm, 68.4 Å³ per formula unit, energy above the lowest 112 meV/atom
   Rb: 4 O at 2.92 Å
   Ag: 2 O at 2.01 Å
   O: 2 Ag at 2.01 Å, 4 Rb at 2.92 Å
2) I4/mmm, 71.7 Å³ per formula unit, energy above the lowest 0 meV/atom
   Rb: 4 O at 2.80–2.88 Å
   Ag: 2 O at 2.05 Å
   O: 2 Ag at 2.05 Å, 4 Rb at 2.80–2.88 Å


## Crystal structures (±0.05 eV per atom)

Rb3AgGe4Se10O2
Space group P1 (No. 1), 20 atoms in the conventional cell
Cell: a = 8.660 Å, b = 8.797 Å, c = 9.934 Å, α = 115.90 °, β = 114.34 °, γ = 91.56 °
Rb ×1 at 0.3051 0.1751 0.8223; neighbours 1 O at 2.69 Å, 8 Se at 3.65–3.90 Å
Rb ×1 at 0.8563 0.4697 0.2131; neighbours 2 O at 2.68–2.94 Å, 7 Se at 3.52–3.92 Å
Rb ×1 at 0.3740 0.7116 0.2142; neighbours 2 O at 2.69–2.99 Å, 7 Se at 3.53–4.01 Å
Ag ×1 at 0.0258 0.0037 0.9704; neighbours 3 Se at 2.56–2.63 Å
Ge ×1 at 0.9569 0.5187 0.6885; neighbours 4 Se at 2.28–2.39 Å
Ge ×1 at 0.7367 0.1375 0.6847; neighbours 4 Se at 2.27–2.40 Å
Ge ×1 at 0.4888 0.2819 0.3653; neighbours 4 Se at 2.27–2.38 Å
Ge ×1 at 0.8460 0.0689 0.3483; neighbours 4 Se at 2.34–2.44 Å
Se ×1 at 0.1761 0.7690 0.8554; neighbours 1 Ge at 2.28 Å, 1 Ag at 2.56 Å, 2 Rb at 3.53–3.90 Å
Se ×1 at 0.7015 0.0307 0.8441; neighbours 1 Ge at 2.27 Å, 1 Ag at 2.63 Å, 2 Rb at 3.65–3.67 Å
Se ×1 at 0.2324 0.3169 0.2012; neighbours 1 Ge at 2.27 Å, 1 Ag at 2.62 Å, 3 Rb at 3.58–3.74 Å
Se ×1 at 0.9135 0.8481 0.1400; neighbours 1 O at 1.68 Å, 1 Ge at 2.44 Å
Se ×1 at 0.0664 0.3294 0.5094; neighbours 2 Ge at 2.34–2.39 Å, 2 Rb at 3.52–3.78 Å
Se ×1 at 0.4552 0.1577 0.5237; neighbours 2 Ge at 2.36 Å, 2 Rb at 3.59–3.65 Å
Se ×1 at 0.6853 0.5608 0.5372; neighbours 2 Ge at 2.36 Å, 2 Rb at 3.86–4.01 Å
Se ×1 at 0.8412 0.9358 0.5070; neighbours 2 Ge at 2.35–2.40 Å, 3 Rb at 3.68–3.90 Å
Se ×1 at 0.9464 0.4095 0.8652; neighbours 2 Ge at 2.36 Å, 3 Rb at 3.67–3.84 Å
Se ×1 at 0.5726 0.0799 0.1697; neighbours 2 Ge at 2.34–2.38 Å, 3 Rb at 3.74–3.92 Å
O ×1 at 0.0587 0.7798 0.2615; neighbours 1 Se at 1.68 Å, 2 Rb at 2.94–2.99 Å
O ×1 at 0.5291 0.4920 0.0551; neighbours 3 Rb at 2.68–2.69 Å
Volume 600.1 Å³ per formula unit, formation energy -10.97 eV per formula unit

LiNiSnO4
Space group Imma (No. 74), 28 atoms in the conventional cell
Cell: a = 5.796 Å, b = 6.104 Å, c = 8.470 Å
Li ×4 at 0.5000 0.0000 0.5000; neighbours 6 O at 2.15–2.19 Å
Ni ×4 at 0.2500 0.7500 0.2500; neighbours 6 O at 1.91–2.09 Å
Sn ×4 at 0.0000 0.0000 0.5000; neighbours 6 O at 2.06–2.08 Å
O ×8 at 0.7605 0.2500 0.5039; neighbours 2 Sn at 2.06 Å, 1 Ni at 2.09 Å, 2 Li at 2.15 Å
O ×8 at 0.0000 0.4538 0.7435; neighbours 2 Ni at 1.91 Å, 1 Sn at 2.08 Å, 1 Li at 2.19 Å
Volume 74.9 Å³ per formula unit, formation energy -11.44 eV per formula unit

ErTaO4
Space group P2/c (No. 13), 12 atoms in the conventional cell
Cell: a = 5.078 Å, b = 5.411 Å, c = 5.272 Å, β = 96.53 °
Er ×2 at 0.5000 0.2344 0.7500; neighbours 8 O at 2.27–2.50 Å
Ta ×2 at 0.0000 0.3042 0.2500; neighbours 6 O at 1.87–2.20 Å
O ×4 at 0.2335 0.4373 0.0066; neighbours 2 Ta at 1.98–2.20 Å, 2 Er at 2.30–2.50 Å
O ×4 at 0.7496 0.9187 0.5982; neighbours 1 Ta at 1.87 Å, 2 Er at 2.27–2.32 Å
Volume 72.0 Å³ per formula unit, formation energy -21.53 eV per formula unit

CaB2O10
Space group P2/c (No. 13), 26 atoms in the conventional cell
Cell: a = 5.928 Å, b = 4.768 Å, c = 10.248 Å, β = 91.91 °
Ca ×2 at 0.5000 0.2817 0.2500; neighbours 8 O at 2.38–2.59 Å
B ×4 at 0.7453 0.6657 0.0686; neighbours 4 O at 1.43–1.46 Å
O ×4 at 0.5057 0.6808 0.0946; neighbours 1 B at 1.46 Å, 1 O at 1.53 Å, 1 Ca at 2.48 Å
O ×4 at 0.6782 0.8873 0.1545; neighbours 1 B at 1.44 Å, 1 O at 1.53 Å, 1 Ca at 2.38 Å
O ×4 at 0.7982 0.7108 0.9354; neighbours 1 B at 1.43 Å, 1 O at 1.44 Å, 1 Ca at 2.55 Å
O ×4 at 0.8655 0.4511 0.1427; neighbours 1 O at 1.42 Å, 1 B at 1.45 Å, 1 Ca at 2.59 Å
O ×4 at 0.9623 0.7626 0.5656; neighbours 2 O at 1.42–1.44 Å
Volume 144.7 Å³ per formula unit, formation energy -15.26 eV per formula unit

CaAgGe
Space group Pnma (No. 62), 36 atoms in the conventional cell
Cell: a = 21.363 Å, b = 4.545 Å, c = 7.833 Å
Ca ×4 at 0.5003 0.2500 0.7192; neighbours 6 Ag at 3.09–3.24 Å, 6 Ge at 3.12–3.32 Å, 4 Ca at 3.60–4.12 Å
Ca ×4 at 0.8338 0.2500 0.7076; neighbours 6 Ge at 3.08–3.20 Å, 6 Ag at 3.22–3.33 Å, 4 Ca at 3.60–3.98 Å
Ca ×4 at 0.1673 0.2500 0.7092; neighbours 6 Ag at 3.10–3.20 Å, 6 Ge at 3.17–3.33 Å, 4 Ca at 3.61–3.98 Å
Ag ×4 at 0.2634 0.2500 0.4127; neighbours 3 Ge at 2.64–2.68 Å, 1 Ag at 3.02 Å, 6 Ca at 3.10–3.33 Å
Ag ×4 at 0.4047 0.2500 0.4195; neighbours 3 Ge at 2.61–2.64 Å, 1 Ag at 3.02 Å, 6 Ca at 3.11–3.29 Å
Ag ×4 at 0.0646 0.2500 0.4183; neighbours 4 Ge at 2.66–2.94 Å, 6 Ca at 3.09–3.29 Å
Ge ×4 at 0.2287 0.2500 0.0839; neighbours 3 Ag at 2.64–2.68 Å, 1 Ge at 2.71 Å, 6 Ca at 3.10–3.33 Å
Ge ×4 at 0.6019 0.2500 0.4105; neighbours 3 Ag at 2.64–2.70 Å, 1 Ge at 2.71 Å, 6 Ca at 3.09–3.31 Å
Ge ×4 at 0.4270 0.2500 0.0924; neighbours 4 Ag at 2.61–2.94 Å, 6 Ca at 3.08–3.32 Å
Volume 63.4 Å³ per formula unit, formation energy -1.42 eV per formula unit

Li2MnP2O7
Space group P1 (No. 1), 96 atoms in the conventional cell
Cell: a = 9.848 Å, b = 9.855 Å, c = 13.010 Å, α = 88.90 °, β = 87.44 °, γ = 60.95 °
Li: neighbours 4 to 6 O at 1.87–2.47 Å
Mn: neighbours 4 to 6 O at 2.05–2.40 Å
P: neighbours 4 O at 1.50–1.65 Å
O: neighbours 1 to 2 P at 1.50–1.65 Å, 0 to 2 Li at 1.87–2.47 Å, 0 to 1 Mn at 2.05–2.40 Å
Volume 137.8 Å³ per formula unit, formation energy -30.76 eV per formula unit